Relaxed crystal structures (computed, ±0.07 eV/atom)

### ThScTc2
Space group Fm-3m (No. 225), 16 atoms in the conventional cell
Cell: a = 6.733 Å
Th ×4 at 0.5000 0.5000 0.5000
Sc ×4 at 0.5000 0.0000 0.5000
Tc ×8 at 0.2500 0.2500 0.7500
Volume 76.3 Å³ per formula unit, formation energy -0.137 eV/atom

### Mg16Al12In
Space group I-43m (No. 217), 58 atoms in the conventional cell
Cell: a = 10.510 Å
Mg ×24 at 0.1428 0.8572 0.4576
Mg ×8 at 0.3291 0.6709 0.6709
Al ×24 at 0.0917 0.9083 0.7217
In ×2 at 0.0000 0.0000 0.0000
Volume 580.5 Å³ per formula unit, formation energy -0.015 eV/atom

### BeInO3
Space group Cm (No. 8), 10 atoms in the conventional cell
Cell: a = 5.083 Å, b = 4.137 Å, c = 4.655 Å, β = 95.96 °
Be ×2 at 0.9938 0.5000 0.4250
In ×2 at 0.5444 0.5000 0.8830
O ×4 at 0.7537 0.2479 0.5575
O ×2 at 0.9543 0.5000 0.0771
Volume 48.7 Å³ per formula unit, formation energy -1.693 eV/atom

### Fe6O11F
Space group P1 (No. 1), 18 atoms in the conventional cell
Cell: a = 5.340 Å, b = 5.371 Å, c = 6.927 Å, α = 72.14 °, β = 71.79 °, γ = 74.51 °
Fe ×1 at 0.3367 0.6612 0.0020
Fe ×1 at 0.6758 0.9990 0.1604
Fe ×1 at 0.3083 0.6900 0.5015
Fe ×1 at 0.6651 0.9813 0.6693
Fe ×1 at 0.0149 0.3332 0.3315
Fe ×1 at 0.0023 0.3272 0.8364
O ×1 at 0.9887 0.6987 0.1637
O ×1 at 0.0928 0.4284 0.5508
O ×1 at 0.7710 0.0987 0.8699
O ×1 at 0.4419 0.7788 0.1942
O ×1 at 0.2261 0.5558 0.8077
O ×1 at 0.5650 0.9124 0.4519
O ×1 at 0.9049 0.2280 0.1246
O ×1 at 0.0077 0.9769 0.5056
O ×1 at 0.3759 0.3198 0.1599
O ×1 at 0.6845 0.6293 0.8382
O ×1 at 0.3128 0.0086 0.8316
F ×1 at 0.6254 0.3727 0.5010
Volume 176.4 Å³ per formula unit, formation energy -1.392 eV/atom

### Mn2NiGa
Space group F-43m (No. 216), 16 atoms in the conventional cell
Cell: a = 5.852 Å
Mn ×4 at 0.2500 0.2500 0.7500
Mn ×4 at 0.0000 0.5000 0.5000
Ga ×4 at 0.7500 0.2500 0.7500
Ni ×4 at 0.0000 0.0000 0.5000
Volume 50.1 Å³ per formula unit, formation energy -0.210 eV/atom

### Gd3NbO7
Space group Cmcm (No. 63), 44 atoms in the conventional cell
Cell: a = 10.649 Å, b = 7.292 Å, c = 7.509 Å
Gd ×8 at 0.7270 0.2053 0.2500
Gd ×4 at 0.5000 0.5000 0.5000
Nb ×4 at 0.5000 0.0000 0.5000
O ×8 at 0.8688 0.0237 0.7500
O ×16 at 0.6284 0.1910 0.9629
O ×4 at 0.5000 0.9204 0.7500
Volume 145.8 Å³ per formula unit, formation energy -3.603 eV/atom